## Crystal structure (computed, from a machine-learned potential, ±3 kJ/mol per atom)

Na2Ni3O7
Space group P1 (No. 1), 24 atoms in the conventional cell
Cell: a = 6.465 Å, b = 7.102 Å, c = 7.464 Å, α = 103.06 °, β = 109.28 °, γ = 113.34 °
Na ×1 at 0.2894 0.2869 0.4338
Na ×1 at 0.4360 0.9446 0.5703
Na ×1 at 0.0779 0.5854 0.0440
Na ×1 at 0.7510 0.2357 0.2162
Ni ×1 at 0.5710 0.5759 0.8635
Ni ×1 at 0.1428 0.1450 0.7214
Ni ×1 at 0.0002 0.9988 0.0036
Ni ×1 at 0.7227 0.7148 0.5771
Ni ×1 at 0.8565 0.8542 0.2911
Ni ×1 at 0.4288 0.4296 0.1462
O ×1 at 0.4563 0.2756 0.7258
O ×1 at 0.7078 0.8807 0.0419
O ×1 at 0.2733 0.4482 0.8895
O ×1 at 0.8472 0.0145 0.7506
O ×1 at 0.4472 0.6300 0.6298
O ×1 at 0.8660 0.6952 0.8289
O ×1 at 0.9521 0.1350 0.4686
O ×1 at 0.0247 0.8487 0.5473
O ×1 at 0.6193 0.4325 0.3942
O ×1 at 0.1314 0.9406 0.2364
O ×1 at 0.7252 0.5528 0.1156
O ×1 at 0.5549 0.7273 0.3229
O ×1 at 0.3005 0.1280 0.9791
O ×1 at 0.1131 0.3006 0.1432
Volume 135.3 Å³ per formula unit, formation energy -1305 kJ/mol